Relaxed crystal structures (calculated, from a machine-learned potential, ±0.03 eV per atom)

Na3ZnZrP3O12
Space group Cc (No. 9), 240 atoms in the conventional cell
Cell: a = 15.445 Å, b = 8.894 Å, c = 21.971 Å, β = 90.32 °
Na ×4 at 0.5217 0.4593 0.5090; neighbours 6 O at 2.28–2.90 Å
Na ×4 at 0.6733 0.0076 0.1735; neighbours 6 O at 2.33–2.86 Å
Na ×4 at 0.8423 0.5040 0.8416; neighbours 6 O at 2.34–2.70 Å
Na ×4 at 0.8133 0.1751 0.7635; neighbours 7 O at 2.33–2.97 Å
Na ×4 at 0.5063 0.1421 0.7488; neighbours 8 O at 2.36–2.84 Å
Na ×4 at 0.8515 0.1880 0.4360; neighbours 7 O at 2.29–3.01 Å
Na ×4 at 0.6721 0.6398 0.4177; neighbours 8 O at 2.30–2.89 Å
Na ×4 at 0.5105 0.1987 0.0907; neighbours 7 O at 2.27–3.03 Å
Na ×4 at 0.8408 0.1397 0.0818; neighbours 8 O at 2.38–2.92 Å
Zr ×4 at 0.5034 0.4959 0.3513; neighbours 6 O at 2.00–2.13 Å
Zr ×4 at 0.6654 0.9948 0.0177; neighbours 6 O at 1.99–2.15 Å
Zr ×4 at 0.8294 0.4976 0.6862; neighbours 6 O at 2.01–2.15 Å
Zn ×4 at 0.5020 0.4947 0.6510; neighbours 6 O at 1.96–2.29 Å
Zn ×4 at 0.6600 0.0089 0.3149; neighbours 6 O at 1.94–2.19 Å
Zn ×4 at 0.8317 0.4921 0.9838; neighbours 6 O at 1.99–2.22 Å
P ×4 at 0.8514 0.8527 0.7444; neighbours 4 O at 1.51–1.56 Å
P ×4 at 0.6479 0.3508 0.7546; neighbours 4 O at 1.49–1.55 Å
P ×4 at 0.5010 0.7969 0.7440; neighbours 4 O at 1.51–1.57 Å
P ×4 at 0.5163 0.8558 0.4112; neighbours 4 O at 1.51–1.56 Å
P ×4 at 0.8143 0.8534 0.4150; neighbours 4 O at 1.51–1.56 Å
P ×4 at 0.6684 0.2966 0.4123; neighbours 4 O at 1.49–1.56 Å
P ×4 at 0.6824 0.3581 0.0767; neighbours 4 O at 1.51–1.57 Å
P ×4 at 0.9777 0.3552 0.0864; neighbours 4 O at 1.51–1.56 Å
P ×4 at 0.8310 0.7992 0.0822; neighbours 4 O at 1.51–1.56 Å
O ×4 at 0.8892 0.9017 0.6840; neighbours 1 P at 1.52 Å, 1 Zn at 2.06 Å, 1 Na at 2.39 Å
O ×4 at 0.5843 0.3973 0.7067; neighbours 1 P at 1.49 Å, 1 Zn at 1.96 Å, 1 Na at 2.73 Å
O ×4 at 0.9995 0.2063 0.6861; neighbours 1 P at 1.51 Å, 1 Zn at 2.03 Å, 1 Na at 2.27 Å
O ×4 at 0.6148 0.5967 0.3177; neighbours 1 P at 1.55 Å, 1 Zr at 2.08 Å, 1 Na at 2.39 Å
O ×4 at 0.9162 0.1064 0.2968; neighbours 1 P at 1.56 Å, 1 Zr at 2.05 Å, 1 Na at 2.84 Å
O ×4 at 0.9987 0.8116 0.2994; neighbours 1 P at 1.55 Å, 1 Zr at 2.00 Å, 1 Na at 2.97 Å
O ×4 at 0.5497 0.9079 0.3503; neighbours 1 P at 1.51 Å, 1 Zn at 2.08 Å, 1 Na at 2.37 Å
O ×4 at 0.7573 0.8924 0.3610; neighbours 1 P at 1.51 Å, 1 Zn at 2.08 Å, 2 Na at 2.39–2.89 Å
O ×4 at 0.6654 0.2012 0.3566; neighbours 1 P at 1.49 Å, 1 Zn at 1.94 Å
O ×4 at 0.7755 0.0779 0.9744; neighbours 1 P at 1.56 Å, 1 Zr at 2.09 Å, 2 Na at 2.62–2.77 Å
O ×4 at 0.5850 0.1132 0.9618; neighbours 1 P at 1.56 Å, 1 Zr at 2.03 Å, 1 Na at 2.75 Å
O ×4 at 0.6633 0.8040 0.9703; neighbours 1 P at 1.56 Å, 1 Zr at 1.99 Å, 1 Na at 3.01 Å
O ×4 at 0.7166 0.4096 0.0160; neighbours 1 P at 1.51 Å, 1 Zn at 2.05 Å, 1 Na at 2.30 Å
O ×4 at 0.9083 0.3733 0.0384; neighbours 1 P at 1.51 Å, 1 Zn at 1.99 Å, 1 Na at 2.51 Å
O ×4 at 0.8324 0.6960 0.0278; neighbours 1 P at 1.51 Å, 1 Zn at 2.05 Å, 1 Na at 2.29 Å
O ×4 at 0.9441 0.5768 0.6474; neighbours 1 P at 1.56 Å, 1 Zr at 2.09 Å, 2 Na at 2.49–2.94 Å
O ×4 at 0.7472 0.5997 0.6285; neighbours 1 P at 1.56 Å, 1 Zr at 2.01 Å, 1 Na at 2.92 Å
O ×4 at 0.8284 0.2952 0.6415; neighbours 1 P at 1.55 Å, 1 Zr at 2.05 Å, 2 Na at 2.90–3.03 Å
O ×4 at 0.9999 0.8093 0.5918; neighbours 1 P at 1.51 Å, 1 Zn at 2.10 Å, 2 Na at 2.28–2.51 Å
O ×4 at 0.5923 0.5827 0.5875; neighbours 1 P at 1.51 Å, 1 Zn at 2.13 Å, 2 Na at 2.31 Å
O ×4 at 0.9104 0.0987 0.5804; neighbours 1 P at 1.53 Å, 1 Zn at 2.29 Å, 3 Na at 2.38–2.64 Å
O ×4 at 0.5070 0.6807 0.4126; neighbours 1 P at 1.56 Å, 1 Zr at 2.13 Å, 3 Na at 2.46–2.90 Å
O ×4 at 0.9036 0.9323 0.4100; neighbours 1 P at 1.55 Å, 1 Zr at 2.09 Å, 2 Na at 2.48–2.84 Å
O ×4 at 0.5885 0.4029 0.4163; neighbours 1 P at 1.56 Å, 1 Zr at 2.11 Å, 2 Na at 2.34–2.47 Å
O ×4 at 0.6603 0.8192 0.2529; neighbours 1 P at 1.53 Å, 1 Zn at 2.17 Å, 3 Na at 2.37–2.43 Å
O ×4 at 0.7651 0.0721 0.2536; neighbours 1 P at 1.51 Å, 1 Zn at 2.19 Å, 2 Na at 2.33 Å
O ×4 at 0.5759 0.0939 0.2459; neighbours 1 P at 1.51 Å, 1 Zn at 2.13 Å, 2 Na at 2.33–2.36 Å
O ×4 at 0.6791 0.1823 0.0789; neighbours 1 P at 1.57 Å, 1 Zr at 2.15 Å, 3 Na at 2.53–2.62 Å
O ×4 at 0.5598 0.9504 0.0731; neighbours 1 P at 1.55 Å, 1 Zr at 2.08 Å, 2 Na at 2.37–2.86 Å
O ×4 at 0.7491 0.9011 0.0833; neighbours 1 P at 1.56 Å, 1 Zr at 2.10 Å, 2 Na at 2.49–2.55 Å
O ×4 at 0.8230 0.3155 0.9189; neighbours 1 P at 1.51 Å, 1 Zn at 2.13 Å, 2 Na at 2.36–2.41 Å
O ×4 at 0.9284 0.5796 0.9256; neighbours 1 P at 1.51 Å, 1 Zn at 2.12 Å, 2 Na at 2.37–2.40 Å
O ×4 at 0.7505 0.6091 0.9147; neighbours 1 P at 1.52 Å, 1 Zn at 2.22 Å, 3 Na at 2.34–2.52 Å
O ×4 at 0.8459 0.6784 0.7473; neighbours 1 P at 1.55 Å, 1 Zr at 2.11 Å, 2 Na at 2.50–2.59 Å
O ×4 at 0.7392 0.4221 0.7479; neighbours 1 P at 1.55 Å, 1 Zr at 2.06 Å, 2 Na at 2.50–2.70 Å
O ×4 at 0.9144 0.3876 0.7500; neighbours 1 P at 1.57 Å, 1 Zr at 2.15 Å, 3 Na at 2.47–2.67 Å
Volume 251.5 Å³ per formula unit, formation energy -53.90 eV per formula unit

---

NaZr2P3O12
Space group R-3c (No. 167), 108 atoms in the conventional cell
Cell: a = 8.811 Å, c = 22.562 Å
Na ×6 at 0.6667 0.3333 0.8333; neighbours 6 O at 2.51 Å
Zr ×12 at 0.3333 0.6667 0.8116; neighbours 6 O at 2.04–2.09 Å
P ×18 at 0.7078 0.7078 0.7500; neighbours 4 O at 1.53 Å
O ×36 at 0.0227 0.8301 0.9145; neighbours 1 P at 1.53 Å, 1 Zr at 2.09 Å, 1 Na at 2.51 Å
O ×36 at 0.3218 0.4680 0.9720; neighbours 1 P at 1.53 Å, 1 Zr at 2.04 Å
Volume 252.8 Å³ per formula unit, formation energy -54.80 eV per formula unit